Crystal structures (computed, ±1.2 kcal/mol per atom)

Cu3FeS4
Space group I-42m (No. 121), 16 atoms in the conventional cell
Cell: a = 5.224 Å, c = 10.339 Å
Fe ×2 at 0.5000 0.5000 0.0000; neighbours 4 S at 2.23 Å
Cu ×2 at 0.0000 0.0000 0.0000; neighbours 4 S at 2.27 Å
Cu ×4 at 0.0000 0.5000 0.7500; neighbours 4 S at 2.26 Å
S ×8 at 0.2529 0.7471 0.8760; neighbours 1 Fe at 2.23 Å, 3 Cu at 2.26 Å
Volume 141.1 Å³ per formula unit, formation energy -63 kcal/mol

Ca4CoNi3Si8O24
Space group P2 (No. 3), 40 atoms in the conventional cell
Cell: a = 5.218 Å, b = 8.864 Å, c = 9.716 Å, β = 105.48 °
Ca ×1 at 0.5000 0.8000 0.0000; neighbours 8 O at 2.33–2.68 Å
Ca ×1 at 0.0000 0.2989 0.5000; neighbours 8 O at 2.33–2.70 Å
Ca ×1 at 0.0000 0.2000 0.0000; neighbours 8 O at 2.34–2.69 Å
Ca ×1 at 0.5000 0.7010 0.5000; neighbours 8 O at 2.33–2.69 Å
Co ×1 at 0.5000 0.4089 0.0000; neighbours 6 O at 2.07–2.12 Å
Si ×2 at 0.3094 0.0922 0.7860; neighbours 4 O at 1.58–1.68 Å
Si ×2 at 0.8098 0.5941 0.2874; neighbours 4 O at 1.58–1.68 Å
Si ×2 at 0.1902 0.9063 0.2134; neighbours 4 O at 1.59–1.68 Å
Si ×2 at 0.6915 0.4071 0.7126; neighbours 4 O at 1.59–1.68 Å
Ni ×1 at 0.0000 0.9093 0.5000; neighbours 6 O at 2.05–2.09 Å
Ni ×1 at 0.0000 0.5914 0.0000; neighbours 6 O at 2.05–2.10 Å
Ni ×1 at 0.5000 0.0905 0.5000; neighbours 6 O at 2.05–2.10 Å
O ×2 at 0.2232 0.0861 0.6152; neighbours 1 Si at 1.60 Å, 2 Ni at 2.05–2.09 Å, 1 Ca at 2.34 Å
O ×2 at 0.7250 0.5890 0.1164; neighbours 1 Si at 1.60 Å, 1 Ni at 2.05 Å, 1 Co at 2.12 Å, 1 Ca at 2.33 Å
O ×2 at 0.2767 0.9131 0.3843; neighbours 1 Si at 1.60 Å, 2 Ni at 2.05–2.10 Å, 1 Ca at 2.34 Å
O ×2 at 0.7808 0.4130 0.8834; neighbours 1 Si at 1.60 Å, 1 Co at 2.08 Å, 1 Ni at 2.10 Å, 1 Ca at 2.34 Å
O ×2 at 0.6107 0.0193 0.8513; neighbours 2 Si at 1.66–1.68 Å, 2 Ca at 2.58–2.69 Å
O ×2 at 0.1095 0.5195 0.3527; neighbours 2 Si at 1.66–1.68 Å, 2 Ca at 2.58–2.69 Å
O ×2 at 0.8892 0.9796 0.1486; neighbours 2 Si at 1.66–1.68 Å, 2 Ca at 2.59–2.68 Å
O ×2 at 0.3911 0.4815 0.6490; neighbours 2 Si at 1.66–1.68 Å, 2 Ca at 2.58–2.70 Å
O ×2 at 0.2891 0.2500 0.8589; neighbours 1 Si at 1.58 Å, 1 Co at 2.07 Å, 1 Ca at 2.34 Å
O ×2 at 0.7903 0.7517 0.3609; neighbours 1 Si at 1.58 Å, 1 Ni at 2.05 Å, 1 Ca at 2.33 Å
O ×2 at 0.2105 0.7486 0.1400; neighbours 1 Si at 1.59 Å, 1 Ni at 2.05 Å, 1 Ca at 2.33 Å
O ×2 at 0.7089 0.2491 0.6391; neighbours 1 Si at 1.59 Å, 1 Ni at 2.05 Å, 1 Ca at 2.33 Å
Volume 433.1 Å³ per formula unit, formation energy -2708 kcal/mol

Li2AgBi
Space group Fm-3m (No. 225), 16 atoms in the conventional cell
Cell: a = 6.612 Å
Li ×8 at 0.2500 0.2500 0.2500; neighbours 4 Bi at 2.86 Å, 4 Ag at 2.86 Å
Ag ×4 at 0.0000 0.0000 0.5000; neighbours 8 Li at 2.86 Å, 6 Bi at 3.31 Å
Bi ×4 at 0.5000 0.5000 0.0000; neighbours 8 Li at 2.86 Å, 6 Ag at 3.31 Å
Volume 72.3 Å³ per formula unit, formation energy -35 kcal/mol

Li7Fe3TiP6O24
Space group R3 (No. 146), 123 atoms in the conventional cell
Cell: a = 8.321 Å, c = 22.674 Å
Li ×9 at 0.0249 0.7169 0.0455; neighbours 4 O at 1.90–2.03 Å
Li ×3 at 0.3333 0.6667 0.1180; neighbours 3 O at 1.95 Å
Li ×9 at 0.0023 0.3481 0.2194; neighbours 4 O at 1.87–2.12 Å
Ti ×3 at 0.6667 0.3333 0.1848; neighbours 6 O at 1.89–1.98 Å
Fe ×3 at 0.3333 0.6667 0.0057; neighbours 6 O at 2.05–2.20 Å
Fe ×3 at 0.0000 0.0000 0.1473; neighbours 6 O at 1.97–2.04 Å
Fe ×3 at 0.3333 0.6667 0.3107; neighbours 6 O at 2.15–2.18 Å
P ×9 at 0.9588 0.3342 0.0823; neighbours 4 O at 1.52–1.56 Å
P ×9 at 0.9882 0.6978 0.2492; neighbours 4 O at 1.53–1.55 Å
O ×9 at 0.0553 0.2207 0.0949; neighbours 1 P at 1.54 Å, 1 Li at 2.00 Å, 1 Fe at 2.04 Å
O ×9 at 0.8608 0.3379 0.1404; neighbours 1 P at 1.56 Å, 1 Ti at 1.89 Å, 1 Li at 2.12 Å
O ×9 at 0.1077 0.5361 0.0711; neighbours 1 P at 1.53 Å, 2 Li at 1.95–2.03 Å, 1 Fe at 2.20 Å
O ×9 at 0.4287 0.1844 0.0338; neighbours 1 P at 1.52 Å, 1 Li at 1.96 Å, 1 Fe at 2.15 Å
O ×9 at 0.9372 0.7865 0.1991; neighbours 1 P at 1.53 Å, 1 Fe at 1.97 Å, 1 Li at 2.11 Å
O ×9 at 0.8757 0.4851 0.2389; neighbours 1 P at 1.55 Å, 1 Li at 1.95 Å, 1 Ti at 1.98 Å
O ×9 at 0.8190 0.0781 0.3066; neighbours 1 P at 1.53 Å, 1 Li at 1.90 Å, 1 Fe at 2.05 Å
O ×9 at 0.1945 0.7597 0.2499; neighbours 1 P at 1.53 Å, 1 Li at 1.87 Å, 1 Fe at 2.18 Å
Volume 453.2 Å³ per formula unit, formation energy -2376 kcal/mol